Relaxed crystal structures (calculated, machine-learned potential, ±1.2 kcal/mol per atom)

### Cu2Ga
Space group C2/m (No. 12), 6 atoms in the conventional cell
Cell: a = 7.127 Å, b = 4.076 Å, c = 2.618 Å, β = 90.80 °
Ga ×2 at 0.5000 0.0000 0.5000; neighbours 12 Cu at 2.49–3.02 Å, 2 Ga at 2.62 Å
Cu ×4 at 0.3332 0.5000 0.8028; neighbours 6 Ga at 2.49–3.02 Å, 8 Cu at 2.58–2.88 Å
Volume 38.0 Å³ per formula unit, formation energy -8 kcal/mol

### LiTmHg2
Space group Fm-3m (No. 225), 16 atoms in the conventional cell
Cell: a = 6.930 Å
Li ×4 at 0.0000 0.0000 0.0000; neighbours 8 Hg at 3.00 Å, 6 Tm at 3.46 Å
Tm ×4 at 0.5000 0.5000 0.5000; neighbours 8 Hg at 3.00 Å, 6 Li at 3.46 Å
Hg ×8 at 0.2500 0.2500 0.7500; neighbours 4 Tm at 3.00 Å, 4 Li at 3.00 Å
Volume 83.2 Å³ per formula unit, formation energy -49 kcal/mol
Same arrangement of atoms: YHoIn2, MgLaHg2, YbAgHg2, MgDyHg2

### Ca2WSbO6
Space group Fm-3m (No. 225), 40 atoms in the conventional cell
Cell: a = 8.257 Å
Ca ×8 at 0.7500 0.7500 0.7500; neighbours 12 O at 2.92 Å
Sb ×4 at 0.0000 0.0000 0.5000; neighbours 6 O at 2.18 Å
W ×4 at 0.0000 0.0000 0.0000; neighbours 6 O at 1.95 Å
O ×24 at 0.7643 0.5000 0.5000; neighbours 1 W at 1.95 Å, 1 Sb at 2.18 Å, 4 Ca at 2.92 Å
Volume 140.8 Å³ per formula unit, formation energy -489 kcal/mol
Same arrangement of atoms: Eu2InTiO6, Cs2AuSbBr6, K2NaMoBr6, Cs2HgBiF6

### CuTiV4O12
Space group P1 (No. 1), 18 atoms in the conventional cell
Cell: a = 6.155 Å, b = 6.475 Å, c = 6.543 Å, α = 85.53 °, β = 73.26 °, γ = 71.90 °
Ti ×1 at 0.0482 0.0684 0.9140; neighbours 6 O at 1.75–2.28 Å
V ×1 at 0.5299 0.7254 0.5602; neighbours 5 O at 1.61–2.10 Å
V ×1 at 0.0159 0.5996 0.7840; neighbours 4 O at 1.69–1.72 Å
V ×1 at 0.4808 0.4098 0.2326; neighbours 5 O at 1.62–2.60 Å
V ×1 at 0.9694 0.2393 0.4053; neighbours 4 O at 1.67–1.82 Å
Cu ×1 at 0.5351 0.9244 0.0455; neighbours 5 O at 2.10–2.19 Å
O ×1 at 0.3514 0.9312 0.8069; neighbours 1 Ti at 1.75 Å, 1 V at 2.00 Å, 1 Cu at 2.17 Å
O ×1 at 0.5459 0.8961 0.3682; neighbours 1 V at 1.61 Å, 1 Cu at 2.12 Å
O ×1 at 0.9247 0.8128 0.9574; neighbours 1 V at 1.70 Å, 1 Ti at 2.00 Å, 1 Cu at 2.19 Å
O ×1 at 0.2664 0.6196 0.5936; neighbours 3 V at 1.71–2.60 Å
O ×1 at 0.4456 0.6331 0.0997; neighbours 1 V at 1.62 Å, 1 Cu at 2.10 Å
O ×1 at 0.8024 0.6212 0.6623; neighbours 2 V at 1.69–1.89 Å
O ×1 at 0.6861 0.4299 0.3900; neighbours 3 V at 1.82–2.10 Å
O ×1 at 0.0638 0.3576 0.9180; neighbours 1 V at 1.72 Å, 1 Ti at 1.91 Å
O ×1 at 0.1935 0.3555 0.3368; neighbours 2 V at 1.70–1.84 Å
O ×1 at 0.6479 0.2091 0.0571; neighbours 1 V at 1.67 Å, 1 Cu at 2.18 Å, 1 Ti at 2.28 Å
O ×1 at 0.9562 0.1216 0.6448; neighbours 1 V at 1.68 Å, 1 Ti at 1.98 Å
O ×1 at 0.0367 0.0453 0.2235; neighbours 1 V at 1.67 Å, 1 Ti at 2.00 Å
Volume 237.3 Å³ per formula unit, formation energy -961 kcal/mol

### Li12Mn3CrC4P4O28
Space group Pm (No. 6), 52 atoms in the conventional cell
Cell: a = 8.542 Å, b = 6.411 Å, c = 9.802 Å, β = 96.38 °
Li ×1 at 0.8917 0.5000 0.3988; neighbours 4 O at 1.81–2.10 Å
Li ×1 at 0.8948 0.5000 0.9092; neighbours 4 O at 1.85–2.10 Å
Li ×2 at 0.7348 0.7310 0.1351; neighbours 5 O at 2.04–2.24 Å
Li ×2 at 0.7357 0.7256 0.6388; neighbours 5 O at 2.07–2.28 Å
Li ×2 at 0.2621 0.2258 0.3619; neighbours 5 O at 2.07–2.29 Å
Li ×2 at 0.2686 0.2317 0.8623; neighbours 5 O at 2.09–2.23 Å
Li ×1 at 0.1039 0.0000 0.0944; neighbours 4 O at 1.85–2.11 Å
Li ×1 at 0.1014 0.0000 0.5973; neighbours 4 O at 1.86–2.14 Å
Mn ×1 at 0.6576 0.0000 0.3898; neighbours 6 O at 2.07–2.40 Å
Mn ×1 at 0.6587 0.0000 0.8889; neighbours 6 O at 2.07–2.39 Å
Mn ×1 at 0.3434 0.5000 0.1101; neighbours 6 O at 2.06–2.38 Å
Cr ×1 at 0.3322 0.5000 0.6000; neighbours 6 O at 2.03–2.42 Å
P ×1 at 0.5945 0.5000 0.3726; neighbours 4 O at 1.52–1.54 Å
P ×1 at 0.5962 0.5000 0.8692; neighbours 4 O at 1.52–1.54 Å
P ×1 at 0.4050 0.0000 0.1311; neighbours 4 O at 1.52–1.55 Å
P ×1 at 0.4057 0.0000 0.6319; neighbours 4 O at 1.52–1.54 Å
C ×1 at 0.9594 0.0000 0.3311; neighbours 3 O at 1.27–1.30 Å
C ×1 at 0.9604 0.0000 0.8316; neighbours 3 O at 1.27–1.30 Å
C ×1 at 0.0417 0.5000 0.1675; neighbours 3 O at 1.27–1.30 Å
C ×1 at 0.0395 0.5000 0.6662; neighbours 3 O at 1.27–1.31 Å
O ×1 at 0.9367 0.0000 0.4569; neighbours 1 C at 1.27 Å, 1 Li at 1.86 Å, 1 Mn at 2.40 Å
O ×1 at 0.9008 0.5000 0.2027; neighbours 1 C at 1.29 Å, 3 Li at 1.93–2.11 Å
O ×1 at 0.9362 0.0000 0.9573; neighbours 1 C at 1.27 Å, 1 Li at 1.85 Å, 1 Mn at 2.39 Å
O ×1 at 0.8373 0.0000 0.2399; neighbours 1 C at 1.30 Å, 2 Li at 2.14 Å, 1 Mn at 2.24 Å
O ×1 at 0.9062 0.5000 0.7147; neighbours 1 C at 1.28 Å, 3 Li at 1.92–2.13 Å
O ×1 at 0.8389 0.0000 0.7395; neighbours 1 C at 1.30 Å, 2 Li at 2.16 Å, 1 Mn at 2.24 Å
O ×2 at 0.6958 0.6861 0.4278; neighbours 1 P at 1.54 Å, 1 Mn at 2.07 Å, 2 Li at 2.07–2.10 Å
O ×2 at 0.6964 0.6862 0.9283; neighbours 1 P at 1.54 Å, 2 Li at 2.04–2.10 Å, 1 Mn at 2.07 Å
O ×1 at 0.5705 0.0000 0.0882; neighbours 1 P at 1.52 Å, 1 Mn at 2.17 Å, 2 Li at 2.24 Å
O ×1 at 0.5780 0.5000 0.2140; neighbours 1 P at 1.54 Å, 1 Mn at 2.14 Å, 2 Li at 2.19 Å
O ×1 at 0.5704 0.0000 0.5880; neighbours 1 P at 1.52 Å, 1 Mn at 2.16 Å, 2 Li at 2.28 Å
O ×1 at 0.5867 0.5000 0.7118; neighbours 1 P at 1.54 Å, 2 Li at 2.10 Å, 1 Cr at 2.32 Å
O ×1 at 0.4191 0.0000 0.2901; neighbours 1 P at 1.55 Å, 2 Li at 2.15 Å, 1 Mn at 2.16 Å
O ×1 at 0.4296 0.5000 0.4178; neighbours 1 P at 1.52 Å, 1 Cr at 2.05 Å, 2 Li at 2.29 Å
O ×1 at 0.4201 0.0000 0.7904; neighbours 1 P at 1.54 Å, 2 Li at 2.14 Å, 1 Mn at 2.16 Å
O ×1 at 0.4305 0.5000 0.9124; neighbours 1 P at 1.52 Å, 1 Mn at 2.15 Å, 2 Li at 2.23 Å
O ×2 at 0.3040 0.8140 0.0747; neighbours 1 P at 1.54 Å, 1 Mn at 2.06 Å, 2 Li at 2.09–2.11 Å
O ×2 at 0.3044 0.1870 0.5755; neighbours 1 P at 1.54 Å, 1 Cr at 2.03 Å, 2 Li at 2.10–2.14 Å
O ×1 at 0.1624 0.5000 0.2603; neighbours 1 C at 1.30 Å, 2 Li at 2.15 Å, 1 Mn at 2.25 Å
O ×1 at 0.0992 0.0000 0.2933; neighbours 1 C at 1.29 Å, 3 Li at 1.95–2.07 Å
O ×1 at 0.1705 0.5000 0.7485; neighbours 1 C at 1.31 Å, 1 Cr at 2.11 Å, 2 Li at 2.17 Å
O ×1 at 0.0669 0.5000 0.0420; neighbours 1 C at 1.27 Å, 1 Li at 1.85 Å, 1 Mn at 2.38 Å
O ×1 at 0.1005 0.0000 0.7951; neighbours 1 C at 1.29 Å, 3 Li at 1.94–2.12 Å
O ×1 at 0.0499 0.5000 0.5385; neighbours 1 C at 1.27 Å, 1 Li at 1.81 Å, 1 Cr at 2.42 Å
Volume 533.5 Å³ per formula unit, formation energy -2776 kcal/mol

### SrBi2B2O7
Space group P6_3/m (No. 176), 72 atoms in the conventional cell
Cell: a = 9.137 Å, c = 12.720 Å
Sr ×6 at 0.0465 0.6749 0.2500; neighbours 8 O at 2.49–2.70 Å
Bi ×12 at 0.6873 0.6561 0.4116; neighbours 6 O at 2.14–2.90 Å
B ×4 at 0.3333 0.6667 0.8664; neighbours 3 O at 1.37 Å
B ×4 at 0.3333 0.6667 0.0818; neighbours 3 O at 1.38 Å
B ×4 at 0.0000 0.0000 0.3824; neighbours 3 O at 1.37 Å
O ×12 at 0.1294 0.9646 0.8832; neighbours 1 B at 1.37 Å, 1 Bi at 2.25 Å, 1 Sr at 2.58 Å
O ×12 at 0.8235 0.3444 0.9177; neighbours 1 B at 1.38 Å, 1 Sr at 2.49 Å, 2 Bi at 2.64–2.73 Å
O ×12 at 0.5022 0.2964 0.1319; neighbours 1 B at 1.37 Å, 2 Bi at 2.18–2.90 Å, 1 Sr at 2.54 Å
O ×6 at 0.6623 0.0378 0.7500; neighbours 2 Bi at 2.14 Å, 2 Sr at 2.64–2.70 Å
Volume 153.3 Å³ per formula unit, formation energy -624 kcal/mol

### YPt2Ga
Space group Cm (No. 8), 8 atoms in the conventional cell
Cell: a = 9.017 Å, b = 3.702 Å, c = 5.969 Å, β = 129.29 °
Y ×2 at 0.6773 0.5000 0.5565; neighbours 6 Pt at 2.64–2.88 Å, 4 Ga at 3.08–3.18 Å, 2 Y at 3.70 Å
Ga ×2 at 0.3073 0.0000 0.1740; neighbours 6 Pt at 2.67–2.84 Å, 4 Y at 3.08–3.18 Å
Pt ×2 at 0.5700 0.0000 0.7847; neighbours 3 Ga at 2.67–2.82 Å, 3 Pt at 2.79 Å, 3 Y at 2.81–2.88 Å
Pt ×2 at 0.9462 0.0000 0.9848; neighbours 3 Y at 2.64–2.83 Å, 3 Ga at 2.69–2.84 Å, 3 Pt at 2.79 Å
Volume 77.1 Å³ per formula unit, formation energy -73 kcal/mol

### Na4AlCr3P8O28
Space group P1 (No. 1), 44 atoms in the conventional cell
Cell: a = 7.247 Å, b = 7.745 Å, c = 9.414 Å, α = 90.08 °, β = 111.80 °, γ = 90.17 °
Na ×1 at 0.7111 0.5238 0.7062; neighbours 8 O at 2.32–3.00 Å
Na ×1 at 0.2906 0.0233 0.7929; neighbours 8 O at 2.33–3.00 Å
Na ×1 at 0.2900 0.4782 0.2945; neighbours 8 O at 2.34–3.04 Å
Na ×1 at 0.7093 0.9754 0.2064; neighbours 8 O at 2.40–2.98 Å
Al ×1 at 0.2585 0.0093 0.2483; neighbours 6 O at 1.85–1.95 Å
Cr ×1 at 0.7406 0.5070 0.2529; neighbours 6 O at 1.92–2.00 Å
Cr ×1 at 0.7419 0.9933 0.7533; neighbours 6 O at 1.92–2.00 Å
Cr ×1 at 0.2605 0.4928 0.7469; neighbours 6 O at 1.93–2.02 Å
P ×1 at 0.6742 0.2891 0.9565; neighbours 4 O at 1.50–1.61 Å
P ×1 at 0.3266 0.7918 0.5416; neighbours 4 O at 1.50–1.61 Å
P ×1 at 0.3274 0.7126 0.0462; neighbours 4 O at 1.50–1.61 Å
P ×1 at 0.6682 0.2099 0.4546; neighbours 4 O at 1.50–1.61 Å
P ×1 at 0.0790 0.2439 0.9582; neighbours 4 O at 1.50–1.60 Å
P ×1 at 0.9259 0.7463 0.5447; neighbours 4 O at 1.49–1.60 Å
P ×1 at 0.9279 0.7552 0.0456; neighbours 4 O at 1.49–1.60 Å
P ×1 at 0.0723 0.2505 0.4526; neighbours 4 O at 1.49–1.61 Å
O ×1 at 0.8817 0.3466 0.9454; neighbours 2 P at 1.60 Å, 1 Na at 2.54 Å
O ×1 at 0.1231 0.8496 0.5591; neighbours 2 P at 1.60 Å, 1 Na at 2.48 Å
O ×1 at 0.1221 0.6492 0.0576; neighbours 2 P at 1.60 Å, 1 Na at 2.49 Å
O ×1 at 0.8719 0.1499 0.4380; neighbours 2 P at 1.61 Å, 1 Na at 2.46 Å
O ×1 at 0.6886 0.2972 0.1207; neighbours 1 P at 1.51 Å, 1 Cr at 1.99 Å, 1 Na at 2.61 Å
O ×1 at 0.3063 0.8064 0.3765; neighbours 1 P at 1.51 Å, 1 Al at 1.93 Å, 1 Na at 2.65 Å
O ×1 at 0.3113 0.7057 0.8812; neighbours 1 P at 1.51 Å, 1 Cr at 2.02 Å, 1 Na at 2.58 Å
O ×1 at 0.6905 0.2029 0.6206; neighbours 1 P at 1.51 Å, 1 Cr at 2.00 Å, 1 Na at 2.60 Å
O ×1 at 0.6388 0.1025 0.9017; neighbours 1 P at 1.52 Å, 1 Cr at 2.00 Å, 2 Na at 2.42–2.90 Å
O ×1 at 0.3600 0.6044 0.5946; neighbours 1 P at 1.53 Å, 1 Cr at 2.02 Å, 2 Na at 2.45–2.85 Å
O ×1 at 0.3583 0.8974 0.1062; neighbours 1 P at 1.52 Å, 1 Al at 1.95 Å, 2 Na at 2.44–2.97 Å
O ×1 at 0.6359 0.3964 0.4002; neighbours 1 P at 1.52 Å, 1 Cr at 2.00 Å, 2 Na at 2.42–2.90 Å
O ×1 at 0.0139 0.0815 0.8614; neighbours 1 P at 1.52 Å, 1 Cr at 1.97 Å, 1 Na at 2.37 Å
O ×1 at 0.9891 0.5817 0.6380; neighbours 1 P at 1.52 Å, 1 Cr at 1.98 Å, 1 Na at 2.37 Å
O ×1 at 0.9980 0.9186 0.1396; neighbours 1 P at 1.52 Å, 1 Al at 1.91 Å, 1 Na at 2.44 Å
O ×1 at 0.0115 0.4163 0.3611; neighbours 1 P at 1.52 Å, 1 Cr at 1.98 Å, 1 Na at 2.37 Å
O ×1 at 0.1950 0.2081 0.1252; neighbours 1 P at 1.51 Å, 1 Al at 1.88 Å, 1 Na at 2.56 Å
O ×1 at 0.8090 0.7163 0.3766; neighbours 1 P at 1.51 Å, 1 Cr at 1.95 Å, 1 Na at 2.51 Å
O ×1 at 0.8094 0.7851 0.8778; neighbours 1 P at 1.51 Å, 1 Cr at 1.95 Å, 1 Na at 2.52 Å
O ×1 at 0.1912 0.2813 0.6207; neighbours 1 P at 1.51 Å, 1 Cr at 1.97 Å, 1 Na at 2.51 Å
O ×1 at 0.1908 0.3657 0.8962; neighbours 1 P at 1.50 Å, 1 Cr at 1.93 Å, 1 Na at 3.00 Å
O ×1 at 0.8137 0.8662 0.6069; neighbours 1 P at 1.49 Å, 1 Cr at 1.92 Å, 1 Na at 3.00 Å
O ×1 at 0.8148 0.6360 0.1082; neighbours 1 P at 1.49 Å, 1 Cr at 1.92 Å, 1 Na at 2.98 Å
O ×1 at 0.1778 0.1289 0.3856; neighbours 1 P at 1.49 Å, 1 Al at 1.85 Å, 1 Na at 3.04 Å
O ×1 at 0.5348 0.4157 0.8486; neighbours 1 P at 1.50 Å, 1 Cr at 1.95 Å, 1 Na at 2.32 Å
O ×1 at 0.4687 0.9165 0.6502; neighbours 1 P at 1.50 Å, 1 Cr at 1.94 Å, 1 Na at 2.33 Å
O ×1 at 0.4689 0.5860 0.1516; neighbours 1 P at 1.50 Å, 1 Cr at 1.94 Å, 1 Na at 2.34 Å
O ×1 at 0.5212 0.0853 0.3492; neighbours 1 P at 1.50 Å, 1 Al at 1.88 Å, 1 Na at 2.40 Å
Volume 490.6 Å³ per formula unit, formation energy -2658 kcal/mol

CuGa2O4 polymorphs (±1.1 kcal/mol)

1) P1, 70.7 Å³ per formula unit, relative energy 2.2 kcal/mol; a = 5.792 Å, b = 5.890 Å, c = 28.545 Å, α = 87.4 °, β = 89.9 °, γ = 60.8 °
   Ga: 4 to 6 O at 1.83–2.09 Å
   Cu: 4 to 6 O at 1.89–2.28 Å
   O: 2 to 4 Ga at 1.83–2.09 Å, 0 to 2 Cu at 1.89–2.28 Å
2) Imma, 70.6 Å³ per formula unit, relative energy 0.0 kcal/mol; a = 5.670 Å, b = 5.770 Å, c = 8.630 Å
   Ga: 4 to 6 O at 1.86–2.01 Å
   Cu: 6 O at 1.97–2.26 Å
   O: 2 to 3 Ga at 1.86–2.01 Å, 1 to 2 Cu at 1.97–2.26 Å
3) I4_1/amd, 70.7 Å³ per formula unit, relative energy 5.9 kcal/mol; a = 6.020 Å, c = 7.805 Å
   Ga: 6 O at 1.97–1.99 Å
   Cu: 4 O at 1.96 Å
   O: 1 Cu at 1.96 Å, 3 Ga at 1.97–1.99 Å